Relaxed crystal structures (computed, ±1.2 kcal/mol per atom)

### Sr3Au2
Space group R-3 (No. 148), 45 atoms in the conventional cell
Cell: a = 9.578 Å, c = 18.326 Å
Sr ×18 at 0.6777 0.0848 0.4266; neighbours 5 Au at 3.20–3.62 Å, 11 Sr at 3.81–4.48 Å
Sr ×3 at 0.0000 0.0000 0.5000; neighbours 6 Au at 3.29 Å, 8 Sr at 3.70–3.81 Å
Sr ×6 at 0.0000 0.0000 0.7017; neighbours 6 Au at 3.16–3.32 Å, 10 Sr at 3.70–4.48 Å
Au ×18 at 0.6902 0.7466 0.4004; neighbours 1 Au at 3.12 Å, 8 Sr at 3.16–3.62 Å
Volume 161.8 Å³ per formula unit, formation energy -66 kcal/mol
Same arrangement of atoms: Eu3Pd2, Er3Ni2, Sr3Ag2, Sm3Rh2

### Sr7Au3
Space group P6_3mc (No. 186), 20 atoms in the conventional cell
Cell: a = 10.996 Å, c = 7.168 Å
Sr ×6 at 0.4581 0.5419 0.5664; neighbours 4 Au at 3.22–3.90 Å, 11 Sr at 3.92–4.43 Å
Sr ×2 at 0.3333 0.6667 0.0447; neighbours 3 Au at 3.14 Å, 12 Sr at 3.98–4.43 Å
Sr ×6 at 0.1251 0.8749 0.2467; neighbours 3 Au at 3.20–3.23 Å, 11 Sr at 4.13–4.30 Å
Au ×6 at 0.1886 0.8114 0.8338; neighbours 8 Sr at 3.14–3.90 Å
Volume 375.3 Å³ per formula unit, formation energy -101 kcal/mol
Same arrangement of atoms: Sr7Ag3, Tc7B3, Re7B3, Fe7C3